Relaxed crystal structure (computed, ±0.7 kcal/mol per atom)

Ba4Nb2O3F12
Space group C2/c (No. 15), 252 atoms in the conventional cell
Cell: a = 22.471 Å, b = 13.025 Å, c = 14.879 Å, β = 114.08 °
Ba ×8 at 0.9233 0.1601 0.6095; neighbours 8 F at 2.58–3.41 Å, 1 O at 2.86 Å
Ba ×8 at 0.0845 0.5060 0.8876; neighbours 9 F at 2.53–3.00 Å, 2 O at 2.91–3.52 Å
Ba ×8 at 0.2405 0.6764 0.8320; neighbours 8 F at 2.54–3.44 Å, 2 O at 2.68–3.02 Å
Ba ×8 at 0.9071 0.3381 0.8399; neighbours 10 F at 2.62–3.28 Å, 1 O at 2.76 Å
Ba ×8 at 0.4130 0.5061 0.3559; neighbours 10 F at 2.60–3.46 Å, 1 O at 3.09 Å
Ba ×8 at 0.0825 0.8317 0.8887; neighbours 11 F at 2.59–3.39 Å
Nb ×8 at 0.7391 0.5442 0.3885; neighbours 2 O at 1.75–1.88 Å, 4 F at 1.95–2.14 Å
Nb ×8 at 0.7628 0.6375 0.0879; neighbours 3 O at 1.75–1.99 Å, 3 F at 1.98–2.18 Å
Nb ×8 at 0.9387 0.3345 0.3979; neighbours 1 O at 1.72 Å, 6 F at 2.01–2.15 Å
O ×8 at 0.8554 0.3213 0.3491; neighbours 1 Nb at 1.72 Å, 1 Ba at 2.68 Å
O ×8 at 0.1948 0.3833 0.6086; neighbours 1 Nb at 1.75 Å, 3 Ba at 2.76–3.52 Å
O ×8 at 0.3163 0.4011 0.9329; neighbours 1 Nb at 1.75 Å, 2 Ba at 2.86–3.09 Å
O ×8 at 0.2201 0.4535 0.0063; neighbours 2 Nb at 1.88–1.99 Å, 1 Ba at 2.91 Å
O ×4 at 0.7500 0.2500 0.5000; neighbours 2 Nb at 1.91 Å
F ×8 at 0.5429 0.4945 0.9532; neighbours 4 Ba at 2.58–2.68 Å
F ×8 at 0.8542 0.6673 0.6171; neighbours 3 Ba at 2.53–2.59 Å
F ×8 at 0.1309 0.1657 0.5909; neighbours 4 Ba at 2.64–2.75 Å
F ×8 at 0.2855 0.3637 0.5255; neighbours 1 Nb at 1.99 Å, 3 Ba at 2.68–3.44 Å
F ×8 at 0.9566 0.6654 0.5385; neighbours 1 Nb at 2.15 Å, 3 Ba at 2.68–2.72 Å
F ×8 at 0.3562 0.5138 0.6417; neighbours 1 Nb at 2.14 Å, 3 Ba at 2.59–2.92 Å
F ×8 at 0.1340 0.3258 0.8621; neighbours 1 Nb at 2.18 Å, 3 Ba at 2.63–2.77 Å
F ×8 at 0.0406 0.6637 0.4546; neighbours 1 Nb at 2.05 Å, 3 Ba at 2.73–2.78 Å
F ×8 at 0.9506 0.1656 0.7992; neighbours 4 Ba at 2.60–2.65 Å
F ×8 at 0.0690 0.4810 0.0601; neighbours 1 Nb at 2.04 Å, 2 Ba at 2.72–2.75 Å
F ×4 at 0.0000 0.9537 0.7500; neighbours 6 Ba at 2.66–3.41 Å
F ×8 at 0.0465 0.4324 0.1964; neighbours 1 Nb at 2.02 Å, 3 Ba at 2.74–3.28 Å
F ×8 at 0.1887 0.5265 0.3134; neighbours 1 Nb at 2.03 Å, 3 Ba at 2.86–3.00 Å
F ×8 at 0.7819 0.2777 0.7070; neighbours 1 Nb at 1.98 Å, 2 Ba at 2.73–2.81 Å
F ×8 at 0.6745 0.6411 0.2862; neighbours 1 Nb at 2.05 Å, 3 Ba at 2.74–3.05 Å
F ×8 at 0.0464 0.8126 0.5494; neighbours 1 Nb at 2.05 Å, 3 Ba at 2.71–3.39 Å
F ×8 at 0.9553 0.2457 0.2999; neighbours 1 Nb at 2.01 Å, 3 Ba at 2.77–3.46 Å
F ×8 at 0.2761 0.4569 0.2256; neighbours 1 Nb at 1.95 Å, 2 Ba at 2.68–2.96 Å
F ×4 at 0.0000 0.6154 0.2500; neighbours 4 Ba at 2.67–2.97 Å
Volume 331.3 Å³ per formula unit, formation energy -1819 kcal/mol